Relaxed crystal structure (calculated, ±5 kJ/mol per atom)

SrSn3Sb4
Space group Pnma (No. 62), 32 atoms in the conventional cell
Cell: a = 10.059 Å, b = 4.321 Å, c = 22.885 Å
Sr ×4 at 0.9390 0.7500 0.3693; neighbours 8 Sb at 3.33–3.66 Å, 3 Sn at 3.47–4.04 Å, 2 Sr at 4.32 Å
Sn ×4 at 0.7253 0.7500 0.2502; neighbours 3 Sb at 2.91–2.93 Å, 2 Sr at 3.47–3.97 Å
Sn ×4 at 0.6472 0.7500 0.4905; neighbours 3 Sb at 2.92–2.96 Å, 1 Sr at 4.04 Å
Sn ×4 at 0.5404 0.7500 0.6498; neighbours 4 Sb at 2.78–2.81 Å
Sb ×4 at 0.4283 0.7500 0.9708; neighbours 2 Sb at 2.92 Å, 1 Sn at 2.96 Å, 3 Sr at 3.44–3.66 Å
Sb ×4 at 0.9640 0.7500 0.7326; neighbours 3 Sn at 2.80–2.91 Å, 2 Sr at 3.33 Å
Sb ×4 at 0.7893 0.7500 0.1251; neighbours 3 Sn at 2.81–2.93 Å, 1 Sr at 3.53 Å
Sb ×4 at 0.7974 0.7500 0.9084; neighbours 3 Sn at 2.78–2.92 Å, 2 Sr at 3.33 Å
Volume 248.7 Å³ per formula unit, formation energy −257 kJ/mol

---

Crystal structures of SnSb (±1.3 kJ/mol)

1) Pm-3m, 52.0 Å³ per formula unit, relative energy 28.6 kJ/mol; a = 3.733 Å
   Sn (0.000, 0.000, 0.000): 8 Sb at 3.23 Å
   Sb (0.500, 0.500, 0.500): 8 Sn at 3.23 Å
2) P4/mmm, 56.0 Å³ per formula unit, relative energy 11.3 kJ/mol; a = 3.034 Å, c = 6.078 Å
   Sn (0.000, 0.000, 0.000): 4 Sn at 3.03 Å, 2 Sb at 3.04 Å
   Sb (0.000, 0.000, 0.500): 4 Sb at 3.03 Å, 2 Sn at 3.04 Å
3) I4mm, 58.0 Å³ per formula unit, relative energy 0.0 kJ/mol; a = 4.193 Å, c = 6.595 Å
   Sn (0.000, 0.000, 0.033): 5 Sb at 2.86–3.00 Å
   Sb (0.500, 0.500, 0.967): 5 Sn at 2.86–3.00 Å
4) Fm-3m, 55.6 Å³ per formula unit, relative energy 0.6 kJ/mol; a = 6.059 Å
   Sn (0.000, 0.000, 0.500): 6 Sb at 3.03 Å
   Sb (0.500, 0.500, 0.000): 6 Sn at 3.03 Å

---

Crystal structures of Li4Sn3V3Sb2O16 (±18 kJ/mol)

a) P1, 327.8 Å³ per formula unit, energy above the lowest 6.0 kJ/mol; a = 6.046 Å, b = 6.147 Å, c = 10.098 Å, α = 89.5 °, β = 89.8 °, γ = 60.9 °
   Li: 4 O at 1.79–2.17 Å
   V: 6 O at 1.81–2.12 Å
   Sn: 6 O at 2.03–2.13 Å
   Sb: 4 to 6 O at 2.10–2.46 Å
   O: 1 Li at 1.79–2.17 Å, 0 to 2 V at 1.81–2.12 Å, 0 to 1 Sb at 2.10–2.46 Å, 0 to 2 Sn at 2.03–2.13 Å
b) P1, 330.5 Å³ per formula unit, energy above the lowest 0.0 kJ/mol; a = 6.130 Å, b = 10.199 Å, c = 10.575 Å, α = 90.1 °, β = 90.5 °, γ = 90.6 °
   Li: 3 to 4 O at 1.81–2.29 Å
   V: 6 O at 1.72–2.19 Å
   Sn: 6 O at 2.01–2.15 Å
   Sb: 3 to 6 O at 2.04–2.45 Å
   O: 0 to 1 Li at 1.81–2.29 Å, 0 to 2 V at 1.72–2.19 Å, 0 to 2 Sn at 2.01–2.15 Å, 0 to 1 Sb at 2.04–2.45 Å

---

Crystal structures of LiSn3SbP6O24 (±7 meV/atom)

A) R3, 450.1 Å³ per formula unit, energy above the lowest 10 meV/atom; a = 8.362 Å, c = 22.302 Å
   Li: 3 O at 2.20 Å
   Sn: 6 O at 1.97–2.03 Å
   Sb: 6 O at 1.94–1.96 Å
   P: 4 O at 1.51–1.56 Å
   O: 1 P at 1.51–1.56 Å, 0 to 1 Sn at 1.97–2.03 Å, 0 to 1 Li at 2.20 Å, 0 to 1 Sb at 1.94–1.96 Å

B) P1, 447.6 Å³ per formula unit, energy above the lowest 0 meV/atom; a = 8.323 Å, b = 8.333 Å, c = 8.831 Å, α = 90.1 °, β = 117.7 °, γ = 119.9 °
   Li: 5 O at 2.00–2.26 Å
   Sn: 6 O at 1.99–2.06 Å
   Sb: 6 O at 1.93–1.97 Å
   P: 4 O at 1.50–1.57 Å
   O: 1 P at 1.50–1.57 Å, 0 to 1 Sn at 1.99–2.06 Å, 0 to 1 Li at 2.00–2.26 Å, 0 to 1 Sb at 1.93–1.97 Å